## Relaxed crystal structures (calculated, from a machine-learned potential, ±5 kJ/mol per atom)

### RbLiMg14
Space group P-6m2 (No. 187), 16 atoms in the conventional cell
Cell: a = 6.567 Å, c = 10.609 Å
Rb ×1 at 0.0000 0.0000 0.5000; neighbours 12 Mg at 3.28–3.43 Å
Li ×1 at 0.0000 0.0000 0.0000; neighbours 12 Mg at 3.14–3.28 Å
Mg ×3 at 0.9942 0.4971 0.0000; neighbours 10 Mg at 3.11–3.34 Å, 2 Li at 3.28 Å
Mg ×3 at 0.0099 0.5049 0.5000; neighbours 10 Mg at 3.19–3.38 Å, 2 Rb at 3.28 Å
Mg ×6 at 0.1701 0.8299 0.2328; neighbours 10 Mg at 3.11–3.38 Å, 1 Li at 3.14 Å, 1 Rb at 3.43 Å
Mg ×2 at 0.6667 0.3333 0.2577; neighbours 12 Mg at 3.23–3.31 Å
Volume 396.3 Å³ per formula unit, formation energy 204 kJ/mol

### Li2MgSb
Space group F-43m (No. 216), 16 atoms in the conventional cell
Cell: a = 6.877 Å
Li ×4 at 0.0000 0.5000 0.5000; neighbours 4 Mg at 2.98 Å, 4 Li at 2.98 Å
Li ×4 at 0.2500 0.2500 0.2500; neighbours 4 Li at 2.98 Å, 4 Sb at 2.98 Å
Mg ×4 at 0.7500 0.7500 0.7500; neighbours 4 Sb at 2.98 Å, 4 Li at 2.98 Å
Sb ×4 at 0.0000 0.5000 0.0000; neighbours 4 Li at 2.98 Å, 4 Mg at 2.98 Å
Volume 81.3 Å³ per formula unit, formation energy −134 kJ/mol

### LiMgSb
Space group F-43m (No. 216), 12 atoms in the conventional cell
Cell: a = 6.588 Å
Li ×4 at 0.2500 0.7500 0.7500; neighbours 4 Sb at 2.85 Å, 6 Mg at 3.29 Å
Mg ×4 at 0.2500 0.7500 0.2500; neighbours 4 Sb at 2.85 Å, 6 Li at 3.29 Å
Sb ×4 at 0.0000 0.0000 0.0000; neighbours 4 Mg at 2.85 Å, 4 Li at 2.85 Å
Volume 71.5 Å³ per formula unit, formation energy −201 kJ/mol

* * *

### LiMg6Sb
Space group Amm2 (No. 38), 16 atoms in the conventional cell
Cell: a = 5.101 Å, b = 6.232 Å, c = 11.129 Å
Li ×2 at 0.0000 0.0000 0.1676; neighbours 10 Mg at 3.11–3.21 Å, 2 Sb at 3.12 Å
Mg ×4 at 0.0000 0.2480 0.4158; neighbours 8 Mg at 3.09–3.15 Å, 2 Li at 3.17–3.21 Å, 2 Sb at 3.17–3.20 Å
Mg ×4 at 0.5000 0.7568 0.0826; neighbours 8 Mg at 3.03–3.27 Å, 2 Li at 3.11 Å, 2 Sb at 3.15 Å
Mg ×2 at 0.5000 0.0000 0.3321; neighbours 10 Mg at 3.12–3.21 Å, 2 Li at 3.14 Å
Mg ×2 at 0.5000 0.5000 0.3385; neighbours 10 Mg at 3.11–3.27 Å, 2 Sb at 3.20 Å
Sb ×2 at 0.0000 0.5000 0.1648; neighbours 2 Li at 3.12 Å, 10 Mg at 3.15–3.20 Å
Volume 176.9 Å³ per formula unit, formation energy -87 kJ/mol

---

### Li14MgSi4
Space group I-42d (No. 122), 76 atoms in the conventional cell
Cell: a = 10.616 Å, c = 10.625 Å
Li ×16 at 0.5990 0.8739 0.1647; neighbours 3 Si at 2.61–2.83 Å, 8 Li at 2.63–3.16 Å
Li ×16 at 0.7832 0.8440 0.0003; neighbours 3 Si at 2.64–2.78 Å, 7 Li at 2.64–3.16 Å, 1 Mg at 2.84 Å
Li ×16 at 0.5375 0.6274 0.7313; neighbours 3 Si at 2.60–2.81 Å, 6 Li at 2.63–3.12 Å, 1 Mg at 2.83 Å
Li ×8 at 0.6239 0.2500 0.1250; neighbours 8 Li at 2.71–2.75 Å, 4 Si at 2.85–2.92 Å
Mg ×4 at 0.5000 0.5000 0.5000; neighbours 8 Li at 2.83 Å, 4 Si at 2.83 Å
Si ×16 at 0.5399 0.7043 0.3329; neighbours 11 Li at 2.60–2.92 Å, 1 Mg at 2.83 Å
Volume 299.3 Å³ per formula unit, formation energy -486 kJ/mol

---

### Li12Mg3Si4
Space group I-43d (No. 220), 76 atoms in the conventional cell
Cell: a = 10.638 Å
Li ×48 at 0.8990 0.3704 0.2871; neighbours 5 Li at 2.61–3.01 Å, 3 Si at 2.64–2.77 Å, 2 Mg at 2.76–2.80 Å
Mg ×12 at 0.7500 0.6250 0.0000; neighbours 8 Li at 2.76–2.80 Å, 4 Si at 2.87 Å
Si ×16 at 0.9537 0.4537 0.0463; neighbours 9 Li at 2.64–2.77 Å, 3 Mg at 2.87 Å
Volume 301.0 Å³ per formula unit, formation energy -432 kJ/mol